## Relaxed crystal structures (calculated, ±1.2 kcal/mol per atom)

BePt2Ge
Space group Cm (No. 8), 8 atoms in the conventional cell
Cell: a = 8.442 Å, b = 3.112 Å, c = 5.535 Å, β = 130.11 °
Be ×2 at 0.1759 0.0000 0.2370; neighbours 6 Pt at 2.36–2.54 Å, 3 Ge at 2.61–2.69 Å
Ge ×2 at 0.5774 0.0000 0.5003; neighbours 6 Pt at 2.43–2.59 Å, 3 Be at 2.61–2.69 Å
Pt ×2 at 0.4265 0.5000 0.6810; neighbours 3 Be at 2.36–2.50 Å, 3 Ge at 2.43–2.59 Å, 6 Pt at 2.82–3.11 Å
Pt ×2 at 0.3201 0.5000 0.0817; neighbours 3 Be at 2.45–2.54 Å, 3 Ge at 2.45 Å, 6 Pt at 2.82–3.11 Å
Volume 55.6 Å³ per formula unit, formation energy -39 kcal/mol

---

Eu
Space group P6_3/mmc (No. 194), 2 atoms in the conventional cell
Cell: a = 4.069 Å, c = 6.608 Å
Eu ×2 at 0.6667 0.3333 0.2500; neighbours 12 Eu at 4.05 Å
Volume 47.4 Å³ per formula unit, formation energy 0 kcal/mol

---

## Relaxed crystal structure

Sn2H22C7As2Cl2O4
Space group P1 (No. 1), 39 atoms in the conventional cell
Cell: a = 7.725 Å, b = 8.064 Å, c = 9.086 Å, α = 64.37 °, β = 72.06 °, γ = 85.75 °
Sn ×1 at 0.8642 0.5651 0.9779; neighbours 3 O at 1.99–2.81 Å, 2 C at 2.11–2.18 Å
Sn ×1 at 0.3313 0.7825 0.6976; neighbours 1 O at 2.22 Å, 1 C at 2.23 Å, 1 Cl at 2.51 Å
As ×1 at 0.6309 0.9341 0.8883; neighbours 2 H at 1.50 Å, 1 C at 1.96 Å
As ×1 at 0.1559 0.2642 0.1689; neighbours 1 H at 1.53 Å, 1 O at 1.80 Å, 1 C at 2.01 Å
H ×1 at 0.8720 0.1449 0.6197; neighbours 1 C at 1.09 Å
H ×1 at 0.0861 0.1326 0.8268
H ×1 at 0.6808 0.0344 0.9786; neighbours 1 As at 1.51 Å
H ×1 at 0.7311 0.4083 0.3173; neighbours 1 C at 1.09 Å
H ×1 at 0.8318 0.6329 0.2482; neighbours 1 C at 1.09 Å
H ×1 at 0.4336 0.9768 0.9273; neighbours 1 As at 1.50 Å
H ×1 at 0.6890 0.0838 0.5683; neighbours 1 C at 1.09 Å
H ×1 at 0.7668 0.3689 0.8125; neighbours 1 C at 1.11 Å
H ×1 at 0.8646 0.8909 0.3599; neighbours 1 Cl at 1.29 Å
H ×1 at 0.6106 0.6068 0.2338; neighbours 1 C at 1.09 Å
H ×1 at 0.4600 0.6098 0.5028; neighbours 1 C at 1.10 Å
H ×1 at 0.4581 0.3240 0.8360; neighbours 1 H at 0.74 Å
H ×1 at 0.3841 0.3433 0.7956; neighbours 1 H at 0.74 Å
H ×1 at 0.3533 0.5634 0.1062; neighbours 1 C at 1.11 Å
H ×1 at 0.9911 0.8775 0.7104; neighbours 1 O at 0.97 Å
H ×1 at 0.3665 0.8931 0.2816; neighbours 1 C at 1.09 Å
H ×1 at 0.0638 0.1731 0.8898
H ×1 at 0.2289 0.5257 0.6056; neighbours 1 C at 1.09 Å
H ×1 at 0.1311 0.8211 0.1923; neighbours 1 C at 1.08 Å
H ×1 at 0.0442 0.3275 0.3036; neighbours 1 As at 1.53 Å
H ×1 at 0.6651 0.2575 0.6423; neighbours 1 C at 1.09 Å
H ×1 at 0.0613 0.6027 0.3921; neighbours 1 C at 1.08 Å
C ×1 at 0.7240 0.1275 0.6539; neighbours 3 H at 1.09 Å, 1 As at 1.96 Å
C ×1 at 0.7971 0.5134 0.7842; neighbours 1 H at 1.11 Å, 1 O at 1.21 Å, 1 Sn at 2.18 Å
C ×1 at 0.7445 0.5526 0.2255; neighbours 3 H at 1.09 Å, 1 Sn at 2.11 Å
C ×1 at 0.3195 0.6513 0.5287; neighbours 2 H at 1.09 Å, 1 C at 1.48 Å, 1 Sn at 2.23 Å
C ×1 at 0.1498 0.7280 0.3143; neighbours 2 H at 1.08 Å, 1 C at 1.34 Å
C ×1 at 0.3752 0.4214 0.1184; neighbours 1 H at 1.11 Å, 1 O at 1.21 Å, 1 As at 2.01 Å
C ×1 at 0.2807 0.7663 0.3659; neighbours 1 H at 1.09 Å, 2 C at 1.34–1.48 Å
Cl ×1 at 0.7409 0.9899 0.3022; neighbours 1 H at 1.29 Å
Cl ×1 at 0.2886 0.1046 0.4984; neighbours 1 Sn at 2.51 Å
O ×1 at 0.0334 0.7949 0.8048; neighbours 1 H at 0.97 Å, 2 Sn at 2.05–2.22 Å
O ×1 at 0.7948 0.6387 0.6497; neighbours 1 C at 1.21 Å
O ×1 at 0.5278 0.3681 0.0916; neighbours 1 C at 1.21 Å, 1 Sn at 2.81 Å
O ×1 at 0.0916 0.4333 0.9895; neighbours 1 As at 1.80 Å, 1 Sn at 1.99 Å
Volume 484.3 Å³ per formula unit, formation energy -219 kcal/mol